Crystal structure (calculated, ±0.03 eV/atom)

BaIO5
Space group P-1 (No. 2), 14 atoms in the conventional cell
Cell: a = 4.543 Å, b = 8.297 Å, c = 8.347 Å, α = 110.96 °, β = 102.82 °, γ = 100.35 °
Ba ×2 at 0.8493 0.7536 0.0784; neighbours 10 O at 2.66–3.57 Å
I ×2 at 0.5321 0.2725 0.5896; neighbours 1 O at 1.97 Å
O ×2 at 0.9345 0.3032 0.2663; neighbours 1 O at 1.21 Å, 1 Ba at 3.15 Å
O ×2 at 0.7524 0.3898 0.2482; neighbours 1 O at 1.21 Å, 2 Ba at 3.09–3.57 Å
O ×2 at 0.6725 0.4064 0.8547; neighbours 1 I at 1.97 Å, 3 Ba at 2.66–2.80 Å
O ×2 at 0.7373 0.9236 0.8291; neighbours 1 O at 1.33 Å, 2 Ba at 2.71–2.91 Å
O ×2 at 0.4382 0.9634 0.1481; neighbours 1 O at 1.33 Å, 2 Ba at 2.73–2.79 Å
Volume 137.3 Å³ per formula unit, formation energy −0.877 eV/atom